Crystal structures (computed, machine-learned potential, ±0.05 eV per atom)

### Ce2CoSi3
Space group P-6m2 (No. 187), 6 atoms in the conventional cell
Cell: a = 4.046 Å, c = 8.188 Å
Ce ×2 at 0.6667 0.3333 0.2413
Co ×1 at 0.0000 0.0000 0.0000
Si ×1 at 0.0000 0.0000 0.5000
Si ×1 at 0.3333 0.6667 0.0000
Si ×1 at 0.3333 0.6667 0.5000
Volume 116.1 Å³ per formula unit, formation energy -4.17 eV per formula unit
Same arrangement of atoms: Sr2AlGa3, Sm2FeSi3, Ce2CuSi3, Pr2FeSi3

### CeCo2Si2
Space group I4/mmm (No. 139), 10 atoms in the conventional cell
Cell: a = 3.939 Å, c = 9.841 Å
Ce ×2 at 0.5000 0.5000 0.5000
Co ×4 at 0.0000 0.5000 0.2500
Si ×4 at 0.5000 0.5000 0.1296
Volume 76.3 Å³ per formula unit, formation energy -3.96 eV per formula unit
Same arrangement of atoms: TbRh2Ge2, BaAg2Sn2, EuRh2Si2, ErCo2Ge2

### CeCoSi3
Space group I4mm (No. 107), 10 atoms in the conventional cell
Cell: a = 4.116 Å, c = 9.550 Å
Ce ×2 at 0.0000 0.0000 0.0030
Co ×2 at 0.5000 0.5000 0.1604
Si ×2 at 0.0000 0.0000 0.4244
Si ×4 at 0.5000 0.0000 0.2605
Volume 80.9 Å³ per formula unit, formation energy -3.50 eV per formula unit
Same arrangement of atoms: PrCoGe3, SrNiSi3, ThOsSi3, PrRhGe3

### Ce3Co4Sn13
Space group Pm-3n (No. 223), 40 atoms in the conventional cell
Cell: a = 9.516 Å
Ce ×6 at 0.5000 0.0000 0.7500
Co ×8 at 0.7500 0.2500 0.7500
Sn ×2 at 0.5000 0.5000 0.5000
Sn ×24 at 0.6564 0.1966 0.5000
Volume 430.9 Å³ per formula unit, formation energy -9.35 eV per formula unit
Same arrangement of atoms: Th3Ru4Sn13, Pr3Co4Sn13, Pr3Rh4Sn13, La3Ru4Sn13